Lowest-energy products of mixtures of solids, 0 K (calculated)

SiCl4 + AsCl5: no products of lower energy found
YbCl3 + Os: no products of lower energy found
WTe2 + PbTe: no products of lower energy found

* * *

SrCl2 + SiCl4: no products of lower energy found
Lu2Se3 + Rh: no products of lower energy found
2 CeSe2 + 2 Hf = Ce2Se3 + Hf2Se   -239 ± 30 kJ/mol
BaO + 3 PbO = BaPb3O4   -54 ± 13 kJ/mol